Crystal structures (computed, machine-learned potential, ±0.03 eV/atom)

Cu2BO6
Space group Pnma (No. 62), 36 atoms in the conventional cell
Cell: a = 8.390 Å, b = 6.761 Å, c = 6.401 Å
Cu ×8 at 0.2330 0.4895 0.6138; neighbours 5 O at 1.93–2.41 Å
B ×4 at 0.0530 0.7500 0.3562; neighbours 3 O at 1.36–1.39 Å
O ×8 at 0.1345 0.5716 0.3543; neighbours 1 B at 1.39 Å, 2 Cu at 1.94 Å
O ×4 at 0.3450 0.7500 0.5932; neighbours 1 O at 1.39 Å, 2 Cu at 2.00 Å
O ×4 at 0.3910 0.2500 0.4262; neighbours 1 O at 1.30 Å, 2 Cu at 2.41 Å
O ×4 at 0.3909 0.7500 0.1343; neighbours 1 B at 1.36 Å, 2 Cu at 1.93 Å
O ×4 at 0.5118 0.2500 0.2983; neighbours 2 O at 1.30–1.39 Å
Volume 90.8 Å³ per formula unit, formation energy -0.929 eV/atom

KSrBiZrO6
Space group F-43m (No. 216), 40 atoms in the conventional cell
Cell: a = 8.240 Å
K ×4 at 0.0000 0.0000 0.5000; neighbours 12 O at 2.91 Å
Sr ×4 at 0.0000 0.0000 0.0000; neighbours 12 O at 2.91 Å
Zr ×4 at 0.7500 0.2500 0.7500; neighbours 6 O at 2.06 Å
Bi ×4 at 0.2500 0.2500 0.7500; neighbours 6 O at 2.06 Å
O ×24 at 0.9996 0.7500 0.7500; neighbours 1 Bi at 2.06 Å, 1 Zr at 2.06 Å, 2 Sr at 2.91 Å, 2 K at 2.91 Å
Volume 139.9 Å³ per formula unit, formation energy -2.462 eV/atom

MgV6O5F19
Space group P1 (No. 1), 31 atoms in the conventional cell
Cell: a = 5.209 Å, b = 5.308 Å, c = 15.333 Å, α = 89.90 °, β = 80.48 °, γ = 88.17 °
Mg ×1 at 0.5016 0.2719 0.4995; neighbours 4 F at 1.85–1.89 Å
V ×1 at 0.9520 0.9528 0.9923; neighbours 2 O at 1.57–2.38 Å, 4 F at 1.73–1.94 Å
V ×1 at 0.1698 0.4844 0.7026; neighbours 1 O at 1.65 Å, 5 F at 1.76–2.11 Å
V ×1 at 0.3474 0.9837 0.3026; neighbours 4 F at 1.69–1.91 Å, 2 O at 1.91–2.06 Å
V ×1 at 0.4580 0.4391 0.0027; neighbours 2 O at 1.57–2.38 Å, 4 F at 1.73–1.94 Å
V ×1 at 0.6530 0.0002 0.7001; neighbours 5 F at 1.68–1.90 Å, 1 O at 1.93 Å
V ×1 at 0.8591 0.4364 0.2988; neighbours 2 O at 1.63–1.67 Å, 4 F at 1.74–2.32 Å
O ×1 at 0.6669 0.2085 0.2843; neighbours 2 V at 1.63–2.06 Å
O ×1 at 0.1424 0.2885 0.3064; neighbours 2 V at 1.67–1.91 Å
O ×1 at 0.2989 0.1950 0.0274; neighbours 2 V at 1.57–2.38 Å
O ×1 at 0.7216 0.7952 0.9694; neighbours 2 V at 1.57–2.38 Å
O ×1 at 0.4100 0.2861 0.7168; neighbours 2 V at 1.65–1.93 Å
F ×1 at 0.7945 0.2811 0.9735; neighbours 2 V at 1.90–1.94 Å
F ×1 at 0.5592 0.7015 0.3170; neighbours 2 V at 1.87–2.05 Å
F ×1 at 0.1508 0.9985 0.8913; neighbours 1 V at 1.74 Å
F ×1 at 0.2785 0.4877 0.5737; neighbours 1 Mg at 1.85 Å, 1 V at 1.96 Å
F ×1 at 0.3715 0.9625 0.1917; neighbours 1 V at 1.69 Å
F ×1 at 0.9887 0.5404 0.8087; neighbours 1 V at 1.76 Å
F ×1 at 0.3586 0.0597 0.4233; neighbours 1 Mg at 1.88 Å, 1 V at 1.91 Å
F ×1 at 0.5322 0.5314 0.1037; neighbours 1 V at 1.73 Å
F ×1 at 0.9363 0.2186 0.6793; neighbours 2 V at 1.89–1.96 Å
F ×1 at 0.8792 0.7272 0.6647; neighbours 2 V at 1.86–2.11 Å
F ×1 at 0.0597 0.7968 0.3340; neighbours 2 V at 1.82–2.32 Å
F ×1 at 0.4542 0.4814 0.8908; neighbours 1 V at 1.73 Å
F ×1 at 0.6344 0.0481 0.5787; neighbours 1 Mg at 1.89 Å, 1 V at 1.90 Å
F ×1 at 0.9364 0.5666 0.1942; neighbours 1 V at 1.74 Å
F ×1 at 0.6703 0.9847 0.8087; neighbours 1 V at 1.68 Å
F ×1 at 0.7588 0.4444 0.4262; neighbours 1 Mg at 1.86 Å, 1 V at 1.94 Å
F ×1 at 0.8649 0.0234 0.1039; neighbours 1 V at 1.73 Å
F ×1 at 0.1726 0.6860 0.0211; neighbours 2 V at 1.89–1.94 Å
F ×1 at 0.3635 0.7934 0.7080; neighbours 2 V at 1.88–1.96 Å
Volume 417.9 Å³ per formula unit, formation energy -2.790 eV/atom